## Lowest-energy products of mixtures of solids, 0 K (calculated, machine-learned potential)

CoF3 + Dy ⟶ Co + DyF3
Formation energies (kJ/mol): CoF3 -787; Dy 0; Co 0; DyF3 -1699.
ΔE = 1×(0) + 1×(-1699) − 1×(-787) − 1×(0) = -912 ± 10 kJ/mol

TlCl3 + RuCl3: no products of lower energy found


3 RuS2 + 4 Ce = 3 Ru + 2 Ce2S3   -1770 ± 40 kJ/mol
CaSe + K2Se: no products of lower energy found
PI3 + PmI3: no products of lower energy found


NdCl3 + EuCl3: no products of lower energy found
Pr2S3 + BaS: no products of lower energy found
2 GeBr4 + 3 Nb → 2 Ge + Nb3Br8   -110 ± 6 kcal/mol
IrF3 + Eu → Ir + EuF3   -255 ± 2 kcal/mol